# Crystal structure (computed, from a machine-learned potential, ±0.05 eV/atom)

### Pm2ZnGe
Space group Fm-3m (No. 225), 16 atoms in the conventional cell
Cell: a = 7.180 Å
Pm ×8 at 0.2500 0.7500 0.7500; neighbours 4 Ge at 3.11 Å, 4 Zn at 3.11 Å, 6 Pm at 3.59 Å
Zn ×4 at 0.5000 0.5000 0.5000; neighbours 8 Pm at 3.11 Å
Ge ×4 at 0.0000 0.0000 0.0000; neighbours 8 Pm at 3.11 Å
Volume 92.5 Å³ per formula unit, formation energy -0.601 eV/atom
Same arrangement of atoms: LiDy2Pt, MgY2Cd